Crystal structures (calculated, machine-learned potential, ±0.05 eV/atom)

### Zr2AlC
Space group P6_3/mmc (No. 194), 8 atoms in the conventional cell
Cell: a = 3.304 Å, c = 14.476 Å
Zr ×4; neighbours 3 C at 2.29 Å, 3 Al at 3.03 Å, 9 Zr at 3.17–3.30 Å
Al ×2; neighbours 6 Zr at 3.03 Å
C ×2; neighbours 6 Zr at 2.29 Å
Volume 68.4 Å³ per formula unit, formation energy −0.769 eV/atom
Same arrangement of atoms: Ti2AlC, Sc2AlC, Nb2AlC

### OsO2F2
Space group C2/c (No. 15), 20 atoms in the conventional cell
Cell: a = 8.601 Å, b = 4.609 Å, c = 8.803 Å, β = 115.59 °
Os ×4; neighbours 2 O at 1.68 Å, 2 F at 1.88 Å
O ×8; neighbours 1 Os at 1.68 Å
F ×8; neighbours 1 Os at 1.88 Å
Volume 78.7 Å³ per formula unit, formation energy −1.059 eV/atom